# Ca2Pd2Z (C2/c), Z = Al, Ga and In (computed, ±1.2 kcal/mol per atom)

compound	a (Å)	b (Å)	c (Å)	β (°)	volume per formula unit (Å³)	energy of formation (kcal/mol)
Ca2Pd2Al	9.953	5.748	7.690	102.7	107.3	-85
Ca2Pd2Ga	9.898	5.681	7.733	103.3	105.8	-87
Ca2Pd2In	10.119	5.714	8.051	104.6	112.6	-83

# Crystal structures (±0.05 eV per atom)

### Ca5Pd6P6
Space group Pmma (No. 51), 34 atoms in the conventional cell
Cell: a = 8.123 Å, b = 4.079 Å, c = 19.033 Å
Ca ×4 at 0.9932 0.5000 0.1826
Ca ×4 at 0.0010 0.0000 0.6299
Ca ×2 at 0.0000 0.0000 0.0000
P ×2 at 0.7500 0.5000 0.0583
P ×2 at 0.7500 0.0000 0.7575
P ×2 at 0.7500 0.5000 0.5750
P ×2 at 0.2500 0.0000 0.7545
P ×2 at 0.2500 0.5000 0.5719
P ×2 at 0.7500 0.0000 0.8735
Pd ×2 at 0.7500 0.0000 0.1214
Pd ×2 at 0.2500 0.5000 0.6934
Pd ×2 at 0.2500 0.5000 0.0667
Pd ×2 at 0.2500 0.5000 0.3018
Pd ×2 at 0.2500 0.0000 0.4990
Pd ×2 at 0.0000 0.5000 0.5000
Volume 315.3 Å³ per formula unit, formation energy -17.10 eV per formula unit

### CaPd2P2
Space group I4/mmm (No. 139), 10 atoms in the conventional cell
Cell: a = 4.115 Å, c = 9.676 Å
Ca ×2 at 0.0000 0.0000 0.0000
P ×4 at 0.5000 0.5000 0.1116
Pd ×4 at 0.0000 0.5000 0.2500
Volume 81.9 Å³ per formula unit, formation energy -4.38 eV per formula unit
Same arrangement of atoms: BaMg2Si2

### Ca4Pd5P5
Space group Cmcm (No. 63), 56 atoms in the conventional cell
Cell: a = 4.076 Å, b = 31.102 Å, c = 8.095 Å
Ca ×8 at 0.0000 0.6937 0.9938
Ca ×8 at 0.0000 0.9202 0.4978
P ×4 at 0.5000 0.7286 0.2500
P ×4 at 0.5000 0.9556 0.2500
P ×4 at 0.5000 0.9542 0.7500
P ×4 at 0.0000 0.8425 0.7500
P ×4 at 0.5000 0.6580 0.7500
Pd ×4 at 0.0000 0.7652 0.2500
Pd ×4 at 0.0000 0.5000 0.0000
Pd ×4 at 0.0000 0.6211 0.2500
Pd ×4 at 0.5000 0.8811 0.2500
Pd ×4 at 0.5000 0.5006 0.2500
Volume 256.5 Å³ per formula unit, formation energy -13.99 eV per formula unit

# CaPdF4 polymorphs (±0.9 kcal/mol)

A) P2_1/c, 80.2 Å³ per formula unit, relative energy 9.8 kcal/mol
   Ca: 8 F at 2.23–2.97 Å
   Pd: 6 F at 2.13–2.20 Å
   F: 2 Pd at 2.19 Å, 2 Ca at 2.32–2.97 Å
   F: 1 Pd at 2.13 Å, 2 Ca at 2.23–2.25 Å
B) I4/mcm, 79.3 Å³ per formula unit, relative energy 0.0 kcal/mol
   Ca: 8 F at 2.36 Å
   Pd: 4 F at 1.98 Å
   F: 1 Pd at 1.98 Å, 2 Ca at 2.36 Å

# Crystal structure (±0.05 eV/atom)

CaPd2
Space group Fd-3m (No. 227), 24 atoms in the conventional cell, origin choice 2
Cell: a = 7.634 Å
Ca ×8 at 0.3750 0.3750 0.8750
Pd ×16 at 0.0000 0.5000 0.0000
Volume 55.6 Å³ per formula unit, formation energy -0.649 eV/atom

# Crystal structures (±1.2 kcal/mol per atom)

CaPd5
Space group P6/mmm (No. 191), 6 atoms in the conventional cell
Cell: a = 5.256 Å, c = 4.400 Å
Ca ×1 at 0.0000 0.0000 0.0000; neighbours 18 Pd at 3.03–3.43 Å
Pd ×2 at 0.3333 0.6667 0.0000; neighbours 9 Pd at 2.67–3.03 Å, 3 Ca at 3.03 Å
Pd ×3 at 0.5000 0.0000 0.5000; neighbours 8 Pd at 2.63–2.67 Å, 4 Ca at 3.43 Å
Volume 105.3 Å³ per formula unit, formation energy -43 kcal/mol

Ca4Pd4Si3
Space group C2/c (No. 15), 44 atoms in the conventional cell
Cell: a = 20.836 Å, b = 5.661 Å, c = 7.769 Å, β = 109.26 °
Ca ×8 at 0.9321 0.8661 0.3260; neighbours 5 Pd at 2.93–3.06 Å, 5 Si at 2.98–3.42 Å, 7 Ca at 3.41–4.17 Å
Ca ×8 at 0.6698 0.1254 0.9069; neighbours 7 Pd at 2.94–3.31 Å, 5 Si at 3.00–3.55 Å, 6 Ca at 3.47–4.14 Å
Si ×8 at 0.8279 0.1322 0.4339; neighbours 4 Pd at 2.44–2.58 Å, 6 Ca at 2.98–3.55 Å
Si ×4 at 0.0000 0.3807 0.2500; neighbours 4 Pd at 2.49–2.54 Å, 8 Ca at 3.23–3.42 Å
Pd ×8 at 0.5616 0.1357 0.5245; neighbours 3 Si at 2.49–2.58 Å, 1 Pd at 2.91 Å, 6 Ca at 2.93–3.08 Å
Pd ×8 at 0.7220 0.3620 0.3199; neighbours 3 Si at 2.44–2.46 Å, 3 Pd at 2.94–3.37 Å, 6 Ca at 2.94–3.31 Å
Volume 216.3 Å³ per formula unit, formation energy -198 kcal/mol

CaSmPd2
Space group Fm-3m (No. 225), 16 atoms in the conventional cell
Cell: a = 7.017 Å
Ca ×4 at 0.0000 0.5000 0.0000; neighbours 8 Pd at 3.04 Å, 6 Sm at 3.51 Å
Sm ×4 at 0.5000 0.0000 0.5000; neighbours 8 Pd at 3.04 Å, 6 Ca at 3.51 Å
Pd ×8 at 0.2500 0.2500 0.7500; neighbours 4 Sm at 3.04 Å, 4 Ca at 3.04 Å
Volume 86.4 Å³ per formula unit, formation energy -66 kcal/mol

CaPdSn
Space group Pnma (No. 62), 12 atoms in the conventional cell
Cell: a = 7.264 Å, b = 4.566 Å, c = 7.986 Å
Ca ×4 at 0.4814 0.2500 0.8130; neighbours 6 Pd at 3.06–3.76 Å, 6 Sn at 3.26–3.36 Å, 4 Ca at 3.77 Å
Sn ×4 at 0.3335 0.2500 0.4275; neighbours 4 Pd at 2.70–2.76 Å, 6 Ca at 3.26–3.36 Å
Pd ×4 at 0.2117 0.2500 0.1080; neighbours 4 Sn at 2.70–2.76 Å, 6 Ca at 3.06–3.76 Å
Volume 66.2 Å³ per formula unit, formation energy -58 kcal/mol

# APdCd (P-62m), A = Ce, Pr, Nd, Sm, Gd and Tb (±0.05 eV per atom)

compound: CePdCd, PrPdCd, NdPdCd, SmPdCd, GdPdCd, TbPdCd
a (Å): 7.664, 7.613, 7.587, 7.557, 7.541, 7.534
c (Å): 4.033, 4.026, 4.008, 3.972, 3.922, 3.880
volume per formula unit (Å³): 68.4, 67.4, 66.6, 65.5, 64.4, 63.6
A–Pd distance (Å): 3.07, 3.06, 3.05, 3.03, 3.01, 3.00
formation energy (eV per formula unit): −2.13, −2.17, −2.16, −2.17, −2.17, −2.19